Relaxed crystal structures (calculated, machine-learned potential, ±0.03 eV per atom)

### Sm4B18Cl3O38
Space group Pc (No. 7), 126 atoms in the conventional cell
Cell: a = 10.563 Å, b = 6.440 Å, c = 24.111 Å, β = 91.57 °
Sm: neighbours 8 O at 2.15–2.90 Å, 1 Cl at 2.66–3.00 Å
B: neighbours 3 to 4 O at 1.32–1.54 Å
Cl: neighbours 0 to 1 O at 1.68 Å, 1 to 2 Sm at 2.66–3.00 Å
O: neighbours 0 to 2 B at 1.32–1.54 Å, 0 to 1 Sm at 2.15–2.90 Å, 0 to 1 O at 1.34–1.49 Å, 0 to 1 Cl at 1.68 Å
Volume 819.8 Å³ per formula unit, formation energy -157.89 eV per formula unit

### Ta2O5
Space group I-42m (No. 121), 14 atoms in the conventional cell
Cell: a = 5.030 Å, c = 9.405 Å
Ta ×4 at 0.0000 0.0000 0.7017; neighbours 5 O at 1.85–1.99 Å
O ×2 at 0.5000 0.5000 0.0000; neighbours 2 Ta at 1.90 Å
O ×8 at 0.7797 0.2203 0.8066; neighbours 2 Ta at 1.85–1.99 Å
Volume 119.0 Å³ per formula unit, formation energy -20.49 eV per formula unit

### N2TeS4O6
Space group P2_1 (No. 4), 52 atoms in the conventional cell
Cell: a = 4.853 Å, b = 19.351 Å, c = 10.382 Å, β = 93.52 °
Te ×2 at 0.5341 0.0936 0.8636; neighbours 1 N at 2.06 Å, 1 O at 2.18 Å, 2 S at 2.38–2.64 Å
Te ×2 at 0.4532 0.9060 0.6470; neighbours 1 N at 2.06 Å, 1 O at 2.18 Å, 2 S at 2.38–2.63 Å
S ×2 at 0.8641 0.9876 0.8297; neighbours 1 S at 2.07 Å, 1 Te at 2.64 Å
S ×2 at 0.1215 0.0108 0.6843; neighbours 1 S at 2.07 Å, 1 Te at 2.63 Å
S ×2 at 0.8301 0.1683 0.9902; neighbours 1 S at 2.14 Å, 1 Te at 2.38 Å
S ×2 at 0.1593 0.8330 0.5157; neighbours 1 S at 2.14 Å, 1 Te at 2.38 Å
S ×2 at 0.9443 0.9631 0.1065; neighbours 3 O at 1.41 Å
S ×2 at 0.0365 0.0391 0.4095; neighbours 3 O at 1.41 Å
S ×2 at 0.0646 0.2241 0.8570; neighbours 3 O at 1.42–1.51 Å, 1 S at 2.14 Å
S ×2 at 0.9230 0.7757 0.6460; neighbours 3 O at 1.42–1.51 Å, 1 S at 2.14 Å
N ×2 at 0.4215 0.1458 0.2104
N ×2 at 0.5893 0.8504 0.2996
N ×2 at 0.6590 0.3804 0.1713; neighbours 1 Te at 2.06 Å
N ×2 at 0.3551 0.6165 0.3196; neighbours 1 Te at 2.06 Å
O ×2 at 0.0761 0.8982 0.1048; neighbours 1 S at 1.41 Å
O ×2 at 0.9120 0.1047 0.4156; neighbours 1 S at 1.41 Å
O ×2 at 0.6532 0.9691 0.0841; neighbours 1 S at 1.42 Å
O ×2 at 0.3274 0.0309 0.4294; neighbours 1 S at 1.42 Å
O ×2 at 0.0992 0.0239 0.1377; neighbours 1 S at 1.42 Å
O ×2 at 0.8746 0.9796 0.3762; neighbours 1 S at 1.42 Å
O ×2 at 0.2337 0.2643 0.9450; neighbours 1 S at 1.42 Å
O ×2 at 0.7525 0.7368 0.5564; neighbours 1 S at 1.42 Å
O ×2 at 0.8778 0.2551 0.7634; neighbours 1 S at 1.42 Å
O ×2 at 0.1099 0.7430 0.7377; neighbours 1 S at 1.42 Å
O ×2 at 0.2248 0.1680 0.7925; neighbours 1 S at 1.51 Å, 1 Te at 2.18 Å
O ×2 at 0.7650 0.8309 0.7137; neighbours 1 S at 1.51 Å, 1 Te at 2.18 Å
Volume 243.3 Å³ per formula unit, formation energy 0.48 eV per formula unit

### Li4MnFe2B4O12
Space group Pc (No. 7), 46 atoms in the conventional cell
Cell: a = 5.194 Å, b = 8.768 Å, c = 10.938 Å, β = 117.48 °
Li ×2 at 0.4296 0.3843 0.6000; neighbours 4 O at 1.89–2.04 Å
Li ×2 at 0.9227 0.7267 0.0771; neighbours 4 O at 1.90–2.10 Å
Li ×2 at 0.5414 0.9005 0.8856; neighbours 5 O at 1.97–2.38 Å
Li ×2 at 0.4811 0.2176 0.8400; neighbours 4 O at 1.91–2.10 Å
Mn ×2 at 0.5218 0.7137 0.6591; neighbours 5 O at 2.02–2.69 Å
Fe ×2 at 0.9885 0.0555 0.1271; neighbours 5 O at 1.94–2.03 Å
Fe ×2 at 0.0068 0.5682 0.3709; neighbours 5 O at 1.87–2.14 Å
B ×2 at 0.4593 0.0790 0.6234; neighbours 3 O at 1.35–1.40 Å
B ×2 at 0.9691 0.4135 0.1296; neighbours 3 O at 1.38 Å
B ×2 at 0.5327 0.5610 0.8789; neighbours 3 O at 1.36–1.38 Å
B ×2 at 0.0409 0.9094 0.3761; neighbours 3 O at 1.37–1.40 Å
O ×2 at 0.8329 0.0660 0.9192; neighbours 1 B at 1.38 Å, 2 Li at 2.00–2.10 Å, 1 Fe at 2.03 Å
O ×2 at 0.3027 0.4263 0.4058; neighbours 1 B at 1.36 Å, 1 Fe at 1.87 Å, 1 Li at 1.95 Å
O ×2 at 0.6747 0.6897 0.8711; neighbours 1 B at 1.37 Å, 2 Li at 2.01–2.04 Å, 1 Mn at 2.09 Å
O ×2 at 0.6301 0.4206 0.8601; neighbours 1 B at 1.38 Å, 1 Fe at 1.91 Å, 1 Li at 1.91 Å
O ×2 at 0.1450 0.0218 0.3236; neighbours 1 B at 1.37 Å, 1 Fe at 1.94 Å, 1 Li at 1.97 Å
O ×2 at 0.1616 0.7647 0.3862; neighbours 1 B at 1.40 Å, 1 Fe at 1.88 Å, 1 Li at 1.95 Å
O ×2 at 0.3833 0.9318 0.6457; neighbours 1 B at 1.40 Å, 1 Fe at 1.97 Å, 1 Mn at 2.02 Å, 1 Li at 2.38 Å
O ×2 at 0.8796 0.2661 0.1324; neighbours 1 B at 1.38 Å, 1 Fe at 1.94 Å, 1 Mn at 2.02 Å
O ×2 at 0.8381 0.5320 0.1641; neighbours 1 B at 1.39 Å, 1 Fe at 2.04 Å, 2 Li at 2.04–2.10 Å, 1 Mn at 2.69 Å
O ×2 at 0.3041 0.1950 0.6371; neighbours 1 B at 1.35 Å, 3 Li at 1.89–1.98 Å
O ×2 at 0.1812 0.5576 0.5907; neighbours 1 B at 1.38 Å, 1 Li at 1.97 Å, 1 Mn at 2.08 Å, 1 Fe at 2.14 Å
O ×2 at 0.6859 0.9025 0.0916; neighbours 1 B at 1.38 Å, 1 Fe at 1.96 Å, 2 Li at 2.02 Å
Volume 221.0 Å³ per formula unit, formation energy -54.14 eV per formula unit

Relaxed crystal structures (±0.05 eV/atom)

### Ba2Ru7O18
Space group P-1 (No. 2), 27 atoms in the conventional cell
Cell: a = 6.730 Å, b = 7.083 Å, c = 7.487 Å, α = 93.16 °, β = 94.80 °, γ = 115.73 °
Ba ×2 at 0.3156 0.6841 0.6231; neighbours 12 O at 2.68–3.17 Å
Ru ×2 at 0.3894 0.2769 0.8859; neighbours 6 O at 1.87–2.03 Å
Ru ×2 at 0.8027 0.1249 0.8134; neighbours 6 O at 1.85–2.05 Å
Ru ×1 at 0.0000 0.0000 0.5000; neighbours 6 O at 1.91–1.98 Å
Ru ×2 at 0.8243 0.6185 0.8017; neighbours 6 O at 1.83–2.04 Å
O ×2 at 0.9191 0.7281 0.5804; neighbours 2 Ru at 1.91 Å, 2 Ba at 2.81–2.91 Å
O ×2 at 0.2861 0.1686 0.1152; neighbours 3 Ru at 1.97–2.04 Å, 1 Ba at 2.93 Å
O ×2 at 0.3208 0.5146 0.9801; neighbours 3 Ru at 2.00–2.04 Å, 1 Ba at 2.99 Å
O ×2 at 0.4769 0.5574 0.3081; neighbours 2 Ru at 1.94 Å, 2 Ba at 2.68–2.93 Å
O ×2 at 0.4909 0.9111 0.1673; neighbours 2 Ru at 1.87–1.90 Å, 1 Ba at 2.88 Å
O ×2 at 0.9037 0.3993 0.7257; neighbours 2 Ru at 1.92 Å, 2 Ba at 2.79–2.83 Å
O ×2 at 0.9170 0.2342 0.0492; neighbours 2 Ru at 1.83–1.85 Å, 1 Ba at 3.17 Å
O ×2 at 0.0958 0.1297 0.7522; neighbours 3 Ru at 1.94–2.05 Å
O ×2 at 0.7228 0.9978 0.5681; neighbours 2 Ru at 1.93–1.97 Å, 2 Ba at 2.76–2.83 Å
Volume 318.7 Å³ per formula unit, formation energy -1.369 eV/atom

### TbCd2
Space group P6/mmm (No. 191), 3 atoms in the conventional cell
Cell: a = 4.907 Å, c = 3.414 Å
Tb ×1 at 0.0000 0.0000 0.0000; neighbours 12 Cd at 3.31 Å, 2 Tb at 3.41 Å
Cd ×2 at 0.3333 0.6667 0.5000; neighbours 5 Cd at 2.83–3.41 Å, 6 Tb at 3.31 Å
Volume 71.2 Å³ per formula unit, formation energy -0.365 eV/atom

### In2Ge5N8
Space group Pbca (No. 61), 120 atoms in the conventional cell
Cell: a = 10.293 Å, b = 14.185 Å, c = 11.260 Å
In ×8 at 0.8698 0.5085 0.4091; neighbours 5 N at 2.22–2.33 Å
In ×8 at 0.9339 0.5554 0.0934; neighbours 3 N at 2.36–2.86 Å
Ge ×8 at 0.7517 0.3356 0.1034; neighbours 4 N at 1.81–1.84 Å
Ge ×8 at 0.7548 0.2173 0.3378; neighbours 4 N at 1.83–1.87 Å
Ge ×8 at 0.0082 0.3343 0.2504; neighbours 4 N at 1.83–1.84 Å
Ge ×8 at 0.9863 0.2845 0.5178; neighbours 4 N at 1.82 Å
Ge ×8 at 0.8569 0.4657 0.6787; neighbours 4 N at 1.85–1.88 Å
N ×8 at 0.7557 0.5377 0.5763; neighbours 2 Ge at 1.82–1.86 Å, 2 In at 2.26–2.36 Å
N ×8 at 0.9502 0.4078 0.5552; neighbours 2 Ge at 1.84–1.88 Å, 2 In at 2.24–2.33 Å
N ×8 at 0.7445 0.4054 0.7815; neighbours 2 Ge at 1.85 Å, 2 In at 2.22–2.86 Å
N ×8 at 0.0050 0.4642 0.2576; neighbours 2 Ge at 1.84–1.88 Å, 2 In at 2.29–2.37 Å
N ×8 at 0.8373 0.2211 0.4827; neighbours 3 Ge at 1.81–1.84 Å
N ×8 at 0.0901 0.2677 0.1327; neighbours 3 Ge at 1.83–1.87 Å
N ×8 at 0.8339 0.3046 0.2428; neighbours 3 Ge at 1.83–1.84 Å
N ×8 at 0.0861 0.2878 0.3837; neighbours 3 Ge at 1.83 Å
Volume 205.5 Å³ per formula unit, formation energy -0.032 eV/atom

### Mg6YFeO8
Space group P4/mmm (No. 123), 16 atoms in the conventional cell
Cell: a = 4.330 Å, c = 8.836 Å
Y ×1 at 0.0000 0.0000 0.0000; neighbours 6 O at 2.16–2.18 Å
Mg ×1 at 0.5000 0.5000 0.0000; neighbours 6 O at 2.16–2.21 Å
Mg ×1 at 0.5000 0.5000 0.5000; neighbours 6 O at 2.16–2.21 Å
Mg ×4 at 0.0000 0.5000 0.2723; neighbours 6 O at 2.01–2.41 Å
Fe ×1 at 0.0000 0.0000 0.5000; neighbours 6 O at 2.16–2.24 Å
O ×2 at 0.0000 0.0000 0.2470; neighbours 4 Mg at 2.18 Å, 1 Y at 2.18 Å, 1 Fe at 2.24 Å
O ×2 at 0.5000 0.5000 0.2502; neighbours 6 Mg at 2.17–2.21 Å
O ×2 at 0.0000 0.5000 0.0000; neighbours 4 Mg at 2.16–2.41 Å, 2 Y at 2.16 Å
O ×2 at 0.0000 0.5000 0.5000; neighbours 4 Mg at 2.01–2.16 Å, 2 Fe at 2.16 Å
Volume 165.6 Å³ per formula unit, formation energy -2.763 eV/atom

### Nd2Fe21B6
Space group Fm-3m (No. 225), 116 atoms in the conventional cell
Cell: a = 10.910 Å
Nd ×8 at 0.7500 0.7500 0.2500; neighbours 16 Fe at 2.61–2.99 Å
Fe ×48 at 0.5000 0.6698 0.1698; neighbours 2 B at 2.15 Å, 10 Fe at 2.47–2.75 Å, 2 Nd at 2.99 Å
Fe ×32 at 0.8883 0.3883 0.8883; neighbours 3 B at 2.15 Å, 12 Fe at 2.44–3.45 Å, 1 Nd at 2.61 Å
Fe ×4 at 0.5000 0.0000 0.5000; neighbours 12 Fe at 2.62 Å
B ×24 at 0.7706 0.5000 0.0000; neighbours 8 Fe at 2.15 Å
Volume 324.6 Å³ per formula unit, formation energy -0.058 eV/atom

### TlNbCl6
Space group C2/c (No. 15), 32 atoms in the conventional cell
Cell: a = 11.665 Å, b = 6.072 Å, c = 11.721 Å, β = 101.07 °
Nb ×4 at 0.7500 0.2500 0.5000; neighbours 6 Cl at 2.35 Å
Tl ×4 at 0.5000 0.4251 0.7500; neighbours 10 Cl at 3.39–3.47 Å
Cl ×8 at 0.9230 0.4028 0.6066; neighbours 1 Nb at 2.35 Å, 1 Tl at 3.39 Å
Cl ×8 at 0.7110 0.0932 0.6718; neighbours 1 Nb at 2.35 Å, 2 Tl at 3.44–3.47 Å
Cl ×8 at 0.6451 0.4327 0.0318; neighbours 1 Nb at 2.35 Å, 2 Tl at 3.41–3.44 Å
Volume 203.7 Å³ per formula unit, formation energy -1.354 eV/atom

### Sm4Ru
Space group Fd-3m (No. 227), 40 atoms in the conventional cell, origin choice 2
Cell: a = 10.733 Å
Sm ×32 at 0.2620 0.7620 0.2620; neighbours 1 Ru at 2.55 Å, 12 Sm at 3.43–4.16 Å
Ru ×8 at 0.3750 0.3750 0.3750; neighbours 4 Sm at 2.55 Å
Volume 154.6 Å³ per formula unit, formation energy 0.279 eV/atom

### Li3Sn
Space group Fm-3m (No. 225), 16 atoms in the conventional cell
Cell: a = 6.521 Å
Li ×8 at 0.7500 0.2500 0.2500; neighbours 4 Sn at 2.82 Å, 4 Li at 2.82 Å
Li ×4 at 0.0000 0.0000 0.0000; neighbours 8 Li at 2.82 Å, 6 Sn at 3.26 Å
Sn ×4 at 0.0000 0.5000 0.0000; neighbours 14 Li at 2.82–3.26 Å
Volume 69.3 Å³ per formula unit, formation energy -0.401 eV/atom